Crystal structures of Mg6MoCo (calculated, from a machine-learned potential, ±5 kJ/mol)

a) Pm, 148.8 Å³ per formula unit, relative energy 0.0 kJ/mol
   Mg: 9 Mg at 2.93–3.15 Å, 2 Mo at 2.94–2.99 Å, 1 Co at 3.04 Å
   Mg: 2 Co at 2.84–3.10 Å, 9 Mg at 2.89–3.16 Å, 1 Mo at 3.02 Å
   Mg: 8 Mg at 2.89–3.07 Å, 2 Co at 2.98 Å, 2 Mo at 3.05 Å
   Mg: 2 Co at 2.76 Å, 8 Mg at 2.76–3.16 Å, 2 Mo at 2.94 Å
   Mg: 8 Mg at 2.76–3.15 Å, 2 Mo at 2.87 Å, 2 Co at 2.89 Å
   Mg: 8 Mg at 2.85–3.02 Å, 2 Mo at 3.05 Å, 2 Co at 3.36 Å
   Co: 1 Mo at 2.50 Å, 11 Mg at 2.76–3.36 Å
   Mo: 1 Co at 2.50 Å, 11 Mg at 2.87–3.05 Å
b) Amm2, 148.4 Å³ per formula unit, relative energy 2.3 kJ/mol
   Mg: 2 Co at 2.75–3.37 Å, 8 Mg at 2.79–3.09 Å, 2 Mo at 2.97 Å
   Mg: 10 Mg at 2.89–3.09 Å, 2 Co at 2.94 Å
   Mg: 8 Mg at 2.84–3.10 Å, 2 Mo at 2.87–3.25 Å, 2 Co at 3.03 Å
   Mg: 10 Mg at 2.89–3.10 Å, 2 Mo at 2.93 Å
   Co: 2 Mo at 2.65 Å, 10 Mg at 2.75–3.37 Å
   Mo: 2 Co at 2.65 Å, 10 Mg at 2.87–3.25 Å

* * *

Crystal structures of Mg6MoGa (±1.2 kcal/mol)

a) Amm2, 155.5 Å³ per formula unit, energy above the lowest 0.0 kcal/mol; a = 4.814 Å, b = 6.104 Å, c = 10.587 Å
   Mg (0.500, 0.253, 0.081): 8 Mg at 3.00–3.09 Å, 2 Mo at 3.00–3.11 Å, 2 Ga at 3.05 Å
   Mg (0.500, 0.000, 0.332): 10 Mg at 2.97–3.08 Å, 2 Mo at 3.05 Å
   Mg (0.000, 0.739, 0.413): 1 Ga at 2.80 Å, 8 Mg at 2.91–3.19 Å, 2 Mo at 2.96 Å
   Mg (0.000, 0.000, 0.167): 10 Mg at 2.97–3.06 Å, 2 Ga at 3.06 Å
   Ga (0.000, 0.500, 0.187): 8 Mg at 2.80–3.06 Å, 2 Mo at 2.82 Å
   Mo (0.500, 0.500, 0.326): 2 Ga at 2.82 Å, 10 Mg at 2.96–3.11 Å
b) Amm2, 154.2 Å³ per formula unit, energy above the lowest 1.4 kcal/mol; a = 4.913 Å, b = 5.843 Å, c = 10.744 Å
   Mg (0.500, 0.249, 0.422): 8 Mg at 2.91–3.05 Å, 2 Ga at 3.03–3.09 Å, 2 Mo at 3.03–3.08 Å
   Mg (0.000, 0.761, 0.083): 8 Mg at 2.80–3.19 Å, 2 Mo at 2.99 Å, 2 Ga at 3.04 Å
   Mg (0.000, 0.000, 0.322): 10 Mg at 2.92–3.19 Å, 2 Mo at 2.92 Å
   Mg (0.000, 0.500, 0.324): 10 Mg at 2.92–3.11 Å, 2 Ga at 2.97 Å
   Ga (0.500, 0.500, 0.169): 2 Mo at 2.92 Å, 10 Mg at 2.97–3.09 Å
   Mo (0.500, 0.000, 0.174): 2 Ga at 2.92 Å, 10 Mg at 2.92–3.08 Å

* * *

Crystal structures of Mg6MoSb (±5 kJ/mol)

a) Amm2, 161.2 Å³ per formula unit, relative energy 0.0 kJ/mol; a = 5.000 Å, b = 6.185 Å, c = 10.422 Å
   Mg (0.500, 0.245, 0.082): 2 Mo at 3.00–3.06 Å, 8 Mg at 3.01–3.15 Å, 2 Sb at 3.10 Å
   Mg (0.500, 0.500, 0.836): 10 Mg at 3.01–3.09 Å, 2 Mo at 3.09 Å
   Mg (0.000, 0.238, 0.914): 2 Sb at 2.92–3.14 Å, 8 Mg at 2.94–3.24 Å, 2 Mo at 3.02 Å
   Mg (0.000, 0.500, 0.667): 10 Mg at 3.02–3.06 Å, 2 Sb at 3.09 Å
   Sb (0.000, 0.500, 0.172): 10 Mg at 2.92–3.14 Å, 2 Mo at 3.02 Å
   Mo (0.500, 0.500, 0.334): 10 Mg at 3.00–3.09 Å, 2 Sb at 3.02 Å

b) Amm2, 162.2 Å³ per formula unit, relative energy 41.6 kJ/mol; a = 5.099 Å, b = 5.919 Å, c = 10.751 Å
   Mg (0.000, 0.248, 0.418): 8 Mg at 2.93–3.11 Å, 2 Sb at 3.05–3.09 Å, 2 Mo at 3.06–3.08 Å
   Mg (0.500, 0.761, 0.083): 8 Mg at 2.82–3.19 Å, 2 Mo at 3.05 Å, 2 Sb at 3.13 Å
   Mg (0.500, 0.000, 0.324): 10 Mg at 2.95–3.19 Å, 2 Mo at 3.06 Å
   Mg (0.500, 0.500, 0.335): 10 Mg at 2.96–3.12 Å, 2 Sb at 3.10 Å
   Sb (0.000, 0.500, 0.171): 2 Mo at 2.96 Å, 10 Mg at 3.05–3.13 Å
   Mo (0.000, 0.000, 0.167): 2 Sb at 2.96 Å, 10 Mg at 3.05–3.08 Å